# Relaxed crystal structures (computed, from a machine-learned potential, ±1.2 kcal/mol per atom)

Pb7Sb8S19
Space group C2/c (No. 15), 136 atoms in the conventional cell
Cell: a = 13.471 Å, b = 11.874 Å, c = 21.150 Å, β = 90.86 °
Sb ×8 at 0.5880 0.6861 0.3241; neighbours 3 S at 2.41–2.49 Å
Sb ×8 at 0.1211 0.8968 0.9984; neighbours 4 S at 2.43–2.87 Å
Sb ×8 at 0.6509 0.1120 0.1039; neighbours 3 S at 2.43–2.54 Å
Sb ×8 at 0.6184 0.0127 0.4503; neighbours 4 S at 2.42–2.78 Å
Pb ×8 at 0.3512 0.2735 0.9259; neighbours 6 S at 2.74–3.14 Å
Pb ×4 at 0.5000 0.9979 0.2500; neighbours 8 S at 2.91–3.54 Å
Pb ×8 at 0.4185 0.3243 0.1288; neighbours 6 S at 2.75–3.31 Å
Pb ×8 at 0.8050 0.9298 0.3121; neighbours 7 S at 2.86–3.31 Å
S ×8 at 0.2270 0.8969 0.4772; neighbours 3 Pb at 2.74–3.08 Å, 2 Sb at 2.78–2.87 Å
S ×8 at 0.9564 0.9954 0.9179; neighbours 1 Sb at 2.43 Å, 3 Pb at 2.91–3.13 Å
S ×8 at 0.2160 0.0386 0.3203; neighbours 2 Sb at 2.46–2.54 Å, 2 Pb at 3.09–3.31 Å
S ×8 at 0.4991 0.7716 0.9765; neighbours 1 Sb at 2.63 Å, 2 Pb at 2.75–2.91 Å
S ×8 at 0.4591 0.0527 0.8819; neighbours 2 Sb at 2.47–2.68 Å, 2 Pb at 2.91–3.14 Å
S ×8 at 0.7277 0.1614 0.9277; neighbours 2 Sb at 2.59–2.64 Å, 1 Pb at 2.88 Å
S ×8 at 0.5845 0.2233 0.1901; neighbours 1 Sb at 2.43 Å, 3 Pb at 2.84–3.18 Å
S ×8 at 0.3540 0.8179 0.2535; neighbours 1 Sb at 2.41 Å, 2 Pb at 2.86–2.91 Å
S ×4 at 0.5000 0.5563 0.2500; neighbours 2 Sb at 2.49 Å, 2 Pb at 3.31 Å
S ×8 at 0.3223 0.8901 0.6423; neighbours 1 Sb at 2.42 Å, 4 Pb at 2.87–3.54 Å
Volume 845.6 Å³ per formula unit, formation energy -303 kcal/mol

---

NaEuF4
Space group P1 (No. 1), 18 atoms in the conventional cell
Cell: a = 6.008 Å, b = 6.989 Å, c = 6.998 Å, α = 62.23 °, β = 64.65 °, γ = 64.64 °
Na ×1 at 0.3299 0.4270 0.9086; neighbours 9 F at 2.33–2.61 Å
Na ×1 at 0.6637 0.0000 0.6849; neighbours 6 F at 2.24–2.37 Å
Na ×1 at 0.6660 0.4782 0.1724; neighbours 6 F at 2.24–2.44 Å
Eu ×1 at 0.0027 0.9981 0.9992; neighbours 9 F at 2.32–2.40 Å
Eu ×1 at 0.9976 0.4977 0.5049; neighbours 9 F at 2.32–2.42 Å
Eu ×1 at 0.3358 0.9205 0.4098; neighbours 9 F at 2.33–2.39 Å
F ×1 at 0.2767 0.1293 0.6259; neighbours 1 Na at 2.25 Å, 3 Eu at 2.38–2.40 Å
F ×1 at 0.2550 0.6254 0.1317; neighbours 2 Na at 2.32 Å, 2 Eu at 2.35 Å
F ×1 at 0.7562 0.2419 0.7462; neighbours 2 Na at 2.24–2.36 Å, 2 Eu at 2.34 Å
F ×1 at 0.7551 0.7339 0.2332; neighbours 1 Na at 2.32 Å, 3 Eu at 2.37–2.42 Å
F ×1 at 0.9767 0.8857 0.3846; neighbours 1 Na at 2.34 Å, 3 Eu at 2.36–2.40 Å
F ×1 at 0.9797 0.3798 0.8834; neighbours 2 Na at 2.24–2.35 Å, 2 Eu at 2.35 Å
F ×1 at 0.5921 0.7070 0.6577; neighbours 2 Eu at 2.32–2.35 Å, 2 Na at 2.37–2.54 Å
F ×1 at 0.5952 0.1632 0.1984; neighbours 2 Na at 2.33–2.61 Å, 2 Eu at 2.33 Å
F ×1 at 0.3651 0.0068 0.0345; neighbours 2 Eu at 2.32–2.35 Å, 2 Na at 2.34–2.58 Å
F ×1 at 0.3629 0.5429 0.5025; neighbours 2 Eu at 2.34 Å, 2 Na at 2.35–2.51 Å
F ×1 at 0.0492 0.8190 0.7710; neighbours 2 Na at 2.30–2.50 Å, 2 Eu at 2.32–2.35 Å
F ×1 at 0.0404 0.2775 0.3170; neighbours 2 Eu at 2.33 Å, 2 Na at 2.44–2.61 Å
Volume 75.0 Å³ per formula unit, formation energy -525 kcal/mol

---

KMg14Ni
Space group P-6m2 (No. 187), 16 atoms in the conventional cell
Cell: a = 6.412 Å, c = 10.336 Å
K ×1 at 0.6667 0.3333 0.5000; neighbours 12 Mg at 3.21–3.39 Å
Mg ×3 at 0.6546 0.8273 0.0000; neighbours 10 Mg at 2.99–3.32 Å, 2 Ni at 3.21 Å
Mg ×3 at 0.6771 0.8385 0.5000; neighbours 10 Mg at 3.11–3.41 Å, 2 K at 3.21 Å
Mg ×6 at 0.8293 0.1707 0.2225; neighbours 1 Ni at 2.92 Å, 10 Mg at 2.99–3.41 Å, 1 K at 3.39 Å
Mg ×2 at 0.3333 0.6667 0.2604; neighbours 12 Mg at 3.13–3.23 Å
Ni ×1 at 0.6667 0.3333 0.0000; neighbours 12 Mg at 2.92–3.21 Å
Volume 368.0 Å³ per formula unit, formation energy 50 kcal/mol
Same arrangement of atoms: Mg14VNi, Mg14HfSn, Mg14SnBi, CaMg14Sn

---

Pr3Al
Space group Pm-3m (No. 221), 4 atoms in the conventional cell
Cell: a = 4.836 Å
Pr ×3 at 0.0000 0.5000 0.5000; neighbours 14 Pr at 3.42–4.84 Å, 4 Al at 3.42 Å
Al ×1 at 0.0000 0.0000 0.0000; neighbours 12 Pr at 3.42 Å
Volume 113.1 Å³ per formula unit, formation energy -21 kcal/mol
Same arrangement of atoms: Pr3Ga, Ce3Ga, YbPa3, MgNp3

---

SrP
Space group P-62m (No. 189), 12 atoms in the conventional cell
Cell: a = 8.012 Å, c = 6.009 Å
Sr ×3 at 0.0000 0.6405 0.0000; neighbours 6 P at 3.10–3.16 Å, 10 Sr at 4.03–4.46 Å
Sr ×3 at 0.0000 0.3057 0.5000; neighbours 6 P at 3.02–3.08 Å, 12 Sr at 4.03–4.83 Å
P ×4 at 0.6667 0.3333 0.6936; neighbours 1 P at 2.33 Å, 6 Sr at 3.02–3.16 Å
P ×2 at 0.0000 0.0000 0.1884; neighbours 1 P at 2.26 Å, 6 Sr at 3.08 Å
Volume 55.7 Å³ per formula unit, formation energy -56 kcal/mol
Same arrangement of atoms: EuAs

---

Na14Y3Ta5Si12O48
Space group P1 (No. 1), 246 atoms in the conventional cell
Cell: a = 9.070 Å, b = 15.736 Å, c = 21.948 Å, α = 90.35 °, β = 90.04 °, γ = 90.02 °
Na: neighbours 6 to 8 O at 2.23–3.04 Å
Y: neighbours 6 O at 2.12–2.32 Å
Ta: neighbours 6 O at 1.91–2.06 Å
Si: neighbours 4 O at 1.57–1.72 Å
O: neighbours 1 Si at 1.57–1.72 Å, 0 to 1 Ta at 1.91–2.06 Å, 1 to 3 Na at 2.23–3.04 Å, 0 to 1 Y at 2.12–2.32 Å
Volume 1044.1 Å³ per formula unit, formation energy -5652 kcal/mol